Relaxed crystal structures (calculated, machine-learned potential, ±0.07 eV per atom)

### HfTiW4
Space group F-43m (No. 216), 24 atoms in the conventional cell
Cell: a = 7.504 Å
Hf ×4; neighbours 12 W at 3.11 Å, 4 Ti at 3.25 Å
Ti ×4; neighbours 12 W at 3.11 Å, 4 Hf at 3.25 Å
W ×16; neighbours 6 W at 2.65 Å, 3 Ti at 3.11 Å, 3 Hf at 3.11 Å
Volume 105.6 Å³ per formula unit, formation energy -0.11 eV per formula unit
Same arrangement of atoms: TbNi4Au, ZrW4Si, CeYFe4, GdPt4In

### HfTl3
Space group I4/mmm (No. 139), 8 atoms in the conventional cell
Cell: a = 4.292 Å, c = 9.924 Å
Hf ×2; neighbours 12 Tl at 3.03–3.28 Å, 4 Hf at 4.29 Å
Tl ×4; neighbours 8 Tl at 3.03–3.28 Å, 4 Hf at 3.28 Å
Tl ×2; neighbours 4 Hf at 3.03 Å, 8 Tl at 3.28 Å
Volume 91.4 Å³ per formula unit, formation energy 0.20 eV per formula unit

### UHf2
Space group P6/mmm (No. 191), 3 atoms in the conventional cell
Cell: a = 5.148 Å, c = 3.006 Å
Hf ×2; neighbours 11 Hf at 2.97–4.23 Å, 6 U at 3.33 Å
U ×1; neighbours 2 U at 3.01 Å, 12 Hf at 3.33 Å
Volume 69.0 Å³ per formula unit, formation energy 0.79 eV per formula unit
Same arrangement of atoms: Th2Cu, NpZr2

### HfV2
Space group I2_12_12_1 (No. 24), 12 atoms in the conventional cell
Cell: a = 4.944 Å, b = 5.319 Å, c = 7.536 Å
Hf ×4; neighbours 12 V at 2.92–3.14 Å, 4 Hf at 3.13–3.24 Å
V ×4; neighbours 6 V at 2.56–2.67 Å, 6 Hf at 2.92–3.14 Å
V ×4; neighbours 6 V at 2.48–2.67 Å, 6 Hf at 3.03–3.14 Å
Volume 49.5 Å³ per formula unit, formation energy 0.08 eV per formula unit

### HfW2
Space group Fmmm (No. 69), 12 atoms in the conventional cell
Cell: a = 3.215 Å, b = 4.684 Å, c = 13.762 Å
Hf ×4; neighbours 6 Hf at 2.84–3.22 Å, 8 W at 2.88–3.34 Å
W ×8; neighbours 10 W at 2.66–3.22 Å, 4 Hf at 2.88–3.34 Å
Volume 51.8 Å³ per formula unit, formation energy 0.40 eV per formula unit

### HfW2
Space group Fd-3m (No. 227), 24 atoms in the conventional cell
Cell: a = 7.572 Å
Hf ×8; neighbours 12 W at 3.14 Å, 4 Hf at 3.28 Å
W ×16; neighbours 6 W at 2.68 Å, 6 Hf at 3.14 Å
Volume 54.3 Å³ per formula unit, formation energy -0.43 eV per formula unit
Same arrangement of atoms: LaRu2, HfFe2, CaPt2, YbNi2

### Yb3Hf
Space group Fm-3m (No. 225), 16 atoms in the conventional cell
Cell: a = 7.764 Å
Yb ×8; neighbours 4 Hf at 3.36 Å, 10 Yb at 3.36–3.88 Å
Yb ×4; neighbours 8 Yb at 3.36 Å, 6 Hf at 3.88 Å
Hf ×4; neighbours 14 Yb at 3.36–3.88 Å
Volume 117.0 Å³ per formula unit, formation energy 1.52 eV per formula unit
Same arrangement of atoms: V3Re, Yb3Pm, Yb3Re, Fe3Si

### Yb3Hf
Space group I4/mmm (No. 139), 8 atoms in the conventional cell
Cell: a = 4.848 Å, c = 9.656 Å
Yb ×4; neighbours 4 Hf at 3.42 Å, 8 Yb at 3.42 Å
Yb ×2; neighbours 8 Yb at 3.42 Å, 4 Hf at 3.43 Å
Hf ×2; neighbours 12 Yb at 3.42 Å
Volume 113.4 Å³ per formula unit, formation energy 1.39 eV per formula unit
Same arrangement of atoms: MgZn3, Rh3Pb, Ac3Tm, PrNd3